Mixtures of solids and their lowest-energy products at 0 K (calculated, machine-learned potential)

AsCl3 + RhCl3: no products of lower energy found
InF3 + VF5: no products of lower energy found
IrSe2 + 4 Cs ⟶ Ir + 2 Cs2Se   -152 ± 6 kcal/mol
WCl6 + Hg2Cl2 ⟶ 2 HgCl2 + WCl4   -12 ± 1.8 kcal/mol
MgBr2 + EuBr3: no products of lower energy found
4 NiF2 + 7 CsF ⟶ Cs7Ni4F15   -59 ± 4 kcal/mol


AsCl3 + TmCl3: no products of lower energy found
YbF3 + TbF3: no products of lower energy found


Relaxed crystal structures (±0.05 eV per atom)

### AsSClOF8
Space group P2_1/c (No. 14), 48 atoms in the conventional cell
Cell: a = 8.142 Å, b = 8.668 Å, c = 12.147 Å, β = 126.45 °
As ×4 at 0.6955 0.1942 0.9360; neighbours 6 F at 1.71–1.73 Å
S ×4 at 0.1216 0.1827 0.3681; neighbours 1 O at 1.38 Å, 2 F at 1.49 Å, 1 Cl at 1.88 Å
Cl ×4 at 0.3443 0.2139 0.5524; neighbours 1 S at 1.88 Å
O ×4 at 0.9938 0.8105 0.2060; neighbours 1 S at 1.38 Å
F ×4 at 0.2051 0.0975 0.3049; neighbours 1 S at 1.49 Å
F ×4 at 0.9505 0.2426 0.0238; neighbours 1 As at 1.73 Å
F ×4 at 0.9994 0.5551 0.1300; neighbours 1 S at 1.49 Å
F ×4 at 0.3417 0.8600 0.5019; neighbours 1 As at 1.73 Å
F ×4 at 0.5605 0.6519 0.6524; neighbours 1 As at 1.72 Å
F ×4 at 0.2495 0.5931 0.4242; neighbours 1 As at 1.72 Å
F ×4 at 0.7314 0.0323 0.8720; neighbours 1 As at 1.71 Å
F ×4 at 0.6430 0.2985 0.7968; neighbours 1 As at 1.73 Å
Volume 172.4 Å³ per formula unit, formation energy -22.03 eV per formula unit

---

### Au3Sb
Space group Pm-3m (No. 221), 4 atoms in the conventional cell
Cell: a = 4.205 Å
Sb ×1 at 0.5000 0.5000 0.5000; neighbours 12 Au at 2.97 Å
Au ×3 at 0.5000 0.0000 0.0000; neighbours 4 Sb at 2.97 Å, 8 Au at 2.97 Å
Volume 74.4 Å³ per formula unit, formation energy 0.48 eV per formula unit
Same arrangement of atoms: Nd3Lu, Sr3Hg, PdAl3, CoRh3

---

### LuPt
Space group Pnma (No. 62), 8 atoms in the conventional cell
Cell: a = 6.767 Å, b = 4.414 Å, c = 5.449 Å
Lu ×4 at 0.1809 0.7500 0.6417; neighbours 7 Pt at 2.81–2.95 Å, 10 Lu at 3.58–4.41 Å
Pt ×4 at 0.0423 0.7500 0.1549; neighbours 7 Lu at 2.81–2.95 Å, 2 Pt at 2.84 Å
Volume 40.7 Å³ per formula unit, formation energy -2.52 eV per formula unit

---

### CsMgV2O5
Space group P1 (No. 1), 9 atoms in the conventional cell
Cell: a = 5.445 Å, b = 5.591 Å, c = 6.119 Å, α = 82.59 °, β = 65.25 °, γ = 75.32 °
Cs ×1 at 0.6278 0.2472 0.9462; neighbours 8 O at 2.77–3.49 Å
Mg ×1 at 0.3685 0.1315 0.4928; neighbours 4 O at 1.90–2.09 Å
V ×1 at 0.8349 0.5562 0.3248; neighbours 4 O at 1.71–1.88 Å
V ×1 at 0.1666 0.6112 0.6918; neighbours 4 O at 1.73–2.00 Å
O ×1 at 0.0307 0.4757 0.0094; neighbours 2 V at 1.82–1.90 Å, 2 Cs at 2.98–3.05 Å
O ×1 at 0.0651 0.4439 0.4834; neighbours 2 V at 1.84–1.99 Å, 1 Mg at 2.09 Å, 2 Cs at 3.13–3.49 Å
O ×1 at 0.6758 0.8622 0.3258; neighbours 1 V at 1.71 Å, 1 Mg at 1.95 Å, 1 Cs at 3.01 Å
O ×1 at 0.1289 0.9278 0.6996; neighbours 1 V at 1.73 Å, 1 Mg at 1.90 Å, 1 Cs at 2.77 Å
O ×1 at 0.5391 0.4019 0.5055; neighbours 2 V at 1.88–2.00 Å, 1 Mg at 1.99 Å, 2 Cs at 2.92–3.44 Å
Volume 163.6 Å³ per formula unit, formation energy -20.70 eV per formula unit


Relaxed crystal structures (±5 kJ/mol per atom)

### HAs2PCl3F11
Space group Pnma (No. 62), 144 atoms in the conventional cell
Cell: a = 23.086 Å, b = 8.255 Å, c = 11.760 Å
As ×4 at 0.8335 0.2500 0.6177; neighbours 6 F at 1.69–1.92 Å
As ×4 at 0.8242 0.2500 0.9269; neighbours 6 F at 1.69–1.91 Å
As ×4 at 0.9037 0.7500 0.1204; neighbours 6 F at 1.70–1.83 Å
As ×4 at 0.9389 0.7500 0.4270; neighbours 6 F at 1.69–2.04 Å
P ×4 at 0.7444 0.2500 0.3124; neighbours 1 H at 1.39 Å, 3 Cl at 1.93 Å
P ×4 at 0.4889 0.2500 0.3212; neighbours 1 H at 1.39 Å, 3 Cl at 1.93 Å
H ×4 at 0.7247 0.2500 0.4240; neighbours 1 P at 1.39 Å
H ×4 at 0.4544 0.2500 0.4177; neighbours 1 P at 1.39 Å
Cl ×8 at 0.7908 0.0585 0.2864; neighbours 1 P at 1.93 Å
Cl ×4 at 0.6778 0.2500 0.2119; neighbours 1 P at 1.94 Å
Cl ×8 at 0.5374 0.0585 0.3205; neighbours 1 P at 1.94 Å
Cl ×4 at 0.4387 0.2500 0.1896; neighbours 1 P at 1.93 Å
F ×4 at 0.8583 0.2500 0.4821; neighbours 1 As at 1.69 Å
F ×8 at 0.7825 0.1058 0.5906; neighbours 1 As at 1.71 Å
F ×8 at 0.8796 0.1039 0.6631; neighbours 1 As at 1.70 Å
F ×4 at 0.8028 0.2500 0.7697; neighbours 2 As at 1.91 Å
F ×4 at 0.7518 0.2500 0.9506; neighbours 1 As at 1.69 Å
F ×4 at 0.8415 0.2500 0.0668; neighbours 1 As at 1.69 Å
F ×8 at 0.8236 0.0442 0.9152; neighbours 1 As at 1.70 Å
F ×4 at 0.9443 0.7500 0.2537; neighbours 2 As at 1.83–2.04 Å
F ×4 at 0.8411 0.7500 0.1965; neighbours 1 As at 1.70 Å
F ×4 at 0.9358 0.7500 0.5703; neighbours 1 As at 1.69 Å
F ×4 at 0.9706 0.7500 0.0560; neighbours 1 As at 1.72 Å
F ×4 at 0.8690 0.7500 0.9932; neighbours 1 As at 1.70 Å
F ×8 at 0.9061 0.9570 0.1261; neighbours 1 As at 1.71 Å
F ×4 at 0.8951 0.2500 0.8852; neighbours 1 As at 1.71 Å
F ×8 at 0.8875 0.8944 0.4082; neighbours 1 As at 1.70 Å
F ×8 at 0.9906 0.8938 0.4142; neighbours 1 As at 1.69 Å
Volume 280.1 Å³ per formula unit, formation energy -3262 kJ/mol

### Mo3Se2S4
Space group P-6m2 (No. 187), 9 atoms in the conventional cell
Cell: a = 3.187 Å, c = 27.771 Å
Mo ×2 at 0.3333 0.6667 0.7726; neighbours 6 S at 2.41 Å
Mo ×1 at 0.6667 0.3333 0.0000; neighbours 6 Se at 2.50 Å
Se ×2 at 0.3333 0.6667 0.0611; neighbours 3 Mo at 2.50 Å
S ×2 at 0.6667 0.3333 0.7168; neighbours 3 Mo at 2.41 Å
S ×2 at 0.6667 0.3333 0.1715; neighbours 3 Mo at 2.41 Å
Volume 244.2 Å³ per formula unit, formation energy -745 kJ/mol

### NiRh2Se4
Space group C2/m (No. 12), 14 atoms in the conventional cell
Cell: a = 12.226 Å, b = 3.661 Å, c = 6.328 Å, β = 119.56 °
Ni ×2 at 0.0000 0.0000 0.0000; neighbours 6 Se at 2.48 Å
Rh ×4 at 0.2375 0.5000 0.7215; neighbours 6 Se at 2.44–2.57 Å
Se ×4 at 0.1313 0.5000 0.9739; neighbours 2 Ni at 2.49 Å, 3 Rh at 2.51–2.57 Å
Se ×4 at 0.3812 0.5000 0.5488; neighbours 3 Rh at 2.44–2.49 Å, 1 Ni at 2.48 Å
Volume 123.2 Å³ per formula unit, formation energy -284 kJ/mol

### Ti5FeSn3
Space group P6_3/mcm (No. 193), 18 atoms in the conventional cell
Cell: a = 8.159 Å, c = 5.470 Å
Ti ×6 at 0.0000 0.7438 0.7500; neighbours 2 Fe at 2.50 Å, 5 Sn at 2.80–2.95 Å, 10 Ti at 3.37–3.62 Å
Ti ×4 at 0.6667 0.3333 0.5000; neighbours 8 Ti at 2.74–3.37 Å, 6 Sn at 2.87 Å
Fe ×2 at 0.0000 0.0000 0.5000; neighbours 6 Ti at 2.50 Å, 2 Fe at 2.74 Å, 6 Sn at 3.46 Å
Sn ×6 at 0.0000 0.3901 0.7500; neighbours 9 Ti at 2.80–2.95 Å, 2 Sn at 3.27 Å, 2 Fe at 3.46 Å
Volume 157.7 Å³ per formula unit, formation energy -353 kJ/mol
Same arrangement of atoms: Ti5CoSb3


Mixtures of solids and their lowest-energy products at 0 K

AsCl3 + Nd → As + NdCl3   -7.38 ± 0.1 eV
Lu2O3 + CdO: no products of lower energy found
As2O3 + HfO2: no products of lower energy found
IrS2 + RuS2: no products of lower energy found
RbBr + KBr: no products of lower energy found
TiBr4 + TlBr3: no products of lower energy found
2 Cs2O + Pu → 4 Cs + PuO2   -3.79 ± 0.14 eV
RuS2 + Ag2S: no products of lower energy found


Crystal structures of LiCoAsO4 (±7 meV/atom)

1) Pnma, 75.1 Å³ per formula unit, relative energy 0 meV/atom; a = 10.380 Å, b = 5.964 Å, c = 4.855 Å
   Li (0.500, 0.500, 0.500): 6 O at 2.10–2.21 Å
   Co (0.275, 0.250, 0.990): 6 O at 2.06–2.20 Å
   As (0.906, 0.750, 0.568): 4 O at 1.67–1.70 Å
   O (0.405, 0.750, 0.275): 1 As at 1.67 Å, 2 Li at 2.10 Å, 1 Co at 2.13 Å
   O (0.945, 0.250, 0.292): 1 As at 1.69 Å, 1 Co at 2.06 Å, 2 Li at 2.13 Å
   O (0.169, 0.031, 0.275): 1 As at 1.70 Å, 2 Co at 2.06–2.20 Å, 1 Li at 2.21 Å
2) Imma, 68.1 Å³ per formula unit, relative energy 7 meV/atom; a = 5.722 Å, b = 5.901 Å, c = 8.068 Å
   Li (0.750, 0.250, 0.250): 6 O at 2.05–2.11 Å
   Co (0.000, 0.500, 0.000): 6 O at 2.06–2.09 Å
   As (0.500, 0.250, 0.871): 4 O at 1.69–1.71 Å
   O (0.259, 0.250, 0.996): 1 As at 1.71 Å, 1 Li at 2.05 Å, 2 Co at 2.09 Å
   O (0.000, 0.988, 0.255): 1 As at 1.69 Å, 1 Co at 2.06 Å, 2 Li at 2.11 Å